## Relaxed crystal structures (computed, machine-learned potential, ±0.03 eV/atom)

HoAsSe
Space group Pnma (No. 62), 12 atoms in the conventional cell
Cell: a = 17.122 Å, b = 3.869 Å, c = 3.901 Å
Ho ×4 at 0.8608 0.2500 0.2326; neighbours 5 Se at 2.86–2.97 Å, 4 As at 3.02–3.10 Å
As ×4 at 0.5014 0.7500 0.2154; neighbours 2 As at 2.56 Å, 4 Ho at 3.02–3.10 Å
Se ×4 at 0.6872 0.2500 0.2348; neighbours 5 Ho at 2.86–2.97 Å
Volume 64.6 Å³ per formula unit, formation energy -1.674 eV/atom

---

HoAsSe
Space group P2_1/m (No. 11), 6 atoms in the conventional cell
Cell: a = 3.900 Å, b = 3.868 Å, c = 8.562 Å, β = 90.70 °
Ho ×2 at 0.7396 0.7500 0.2785; neighbours 5 Se at 2.86–2.97 Å, 4 As at 3.02–3.10 Å
As ×2 at 0.2155 0.7500 0.0028; neighbours 2 As at 2.56 Å, 4 Ho at 3.02–3.10 Å
Se ×2 at 0.7551 0.7500 0.6255; neighbours 5 Ho at 2.86–2.97 Å
Volume 64.6 Å³ per formula unit, formation energy -1.674 eV/atom

---

AsI3
Space group R-3 (No. 148), 24 atoms in the conventional cell
Cell: a = 7.112 Å, c = 20.746 Å
As ×6 at 0.6667 0.3333 0.1414; neighbours 3 I at 2.61 Å
I ×18 at 0.3222 0.3217 0.2527; neighbours 1 As at 2.61 Å
Volume 151.5 Å³ per formula unit, formation energy -0.185 eV/atom

---

## Relaxed crystal structure (±0.03 eV per atom)

K2InAsI6
Space group Fm-3m (No. 225), 40 atoms in the conventional cell
Cell: a = 11.812 Å
K ×8 at 0.7500 0.7500 0.2500; neighbours 12 I at 4.18 Å
In ×4 at 0.0000 0.0000 0.0000; neighbours 6 I at 3.06 Å
As ×4 at 0.5000 0.0000 0.0000; neighbours 6 I at 2.85 Å
I ×24 at 0.2409 0.5000 0.0000; neighbours 1 As at 2.85 Å, 1 In at 3.06 Å, 4 K at 4.18 Å
Volume 412.0 Å³ per formula unit, formation energy −7.76 eV per formula unit